Crystal structures of InO (computed, from a machine-learned potential, ±0.3 kcal/mol)

1) R-3m, 32.2 Å³ per formula unit, relative energy 0.0 kcal/mol
   In: 4 O at 2.18–2.22 Å, 1 In at 2.77 Å
   O: 4 In at 2.18–2.22 Å

2) P-6m2, 64.5 Å³ per formula unit, relative energy 10.5 kcal/mol
   In: 3 O at 2.10 Å, 1 In at 2.79 Å
   O: 3 In at 2.10 Å